## Crystal structures (computed, machine-learned potential, ±0.7 kcal/mol per atom)

K6Nb11O30
Space group P1 (No. 1), 47 atoms in the conventional cell
Cell: a = 3.956 Å, b = 12.672 Å, c = 12.757 Å, α = 89.91 °, β = 89.77 °, γ = 89.90 °
K ×1 at 0.4869 0.6903 0.6600; neighbours 12 O at 2.77–3.39 Å
K ×1 at 0.5022 0.3277 0.3178; neighbours 14 O at 2.78–3.44 Å
K ×1 at 0.5233 0.1585 0.8263; neighbours 13 O at 2.75–3.48 Å
K ×1 at 0.4868 0.8278 0.1615; neighbours 14 O at 2.84–3.53 Å
K ×1 at 0.4886 0.9897 0.4967; neighbours 12 O at 2.69–3.16 Å
K ×1 at 0.4929 0.5024 0.0076; neighbours 12 O at 2.74–3.05 Å
Nb ×1 at 0.9981 0.4335 0.8102; neighbours 6 O at 1.81–2.20 Å, 1 Nb at 2.88 Å
Nb ×1 at 0.9654 0.5745 0.2003; neighbours 6 O at 1.83–2.13 Å
Nb ×1 at 0.9669 0.9151 0.7077; neighbours 6 O at 1.84–2.15 Å
Nb ×1 at 0.9607 0.0657 0.2773; neighbours 6 O at 1.81–2.22 Å
Nb ×1 at 0.0398 0.2834 0.0857; neighbours 6 O at 1.83–2.19 Å
Nb ×1 at 0.9583 0.7239 0.9279; neighbours 6 O at 1.83–2.17 Å
Nb ×1 at 0.9919 0.1936 0.5651; neighbours 6 O at 1.81–2.21 Å
Nb ×1 at 0.9707 0.7899 0.4127; neighbours 6 O at 1.84–2.23 Å
Nb ×1 at 0.0032 0.5114 0.4869; neighbours 6 O at 1.81–2.15 Å
Nb ×1 at 0.0462 0.0073 0.9887; neighbours 6 O at 1.81–2.15 Å
Nb ×1 at 0.4138 0.3770 0.6330; neighbours 7 O at 2.03–2.73 Å, 1 Nb at 2.88 Å
O ×1 at 0.0154 0.6542 0.5037; neighbours 2 Nb at 1.82–2.08 Å, 2 K at 2.77–2.92 Å
O ×1 at 0.0654 0.3484 0.5112; neighbours 3 Nb at 2.10–2.11 Å, 2 K at 3.02–3.34 Å
O ×1 at 0.9952 0.1595 0.9994; neighbours 2 Nb at 1.93–1.94 Å, 2 K at 2.90–3.03 Å
O ×1 at 0.9917 0.8473 0.0020; neighbours 2 Nb at 1.83–2.05 Å, 2 K at 2.84–2.86 Å
O ×1 at 0.0085 0.0040 0.8432; neighbours 2 Nb at 1.86–2.07 Å, 2 K at 2.75–2.83 Å
O ×1 at 0.9915 0.9967 0.1535; neighbours 2 Nb at 1.81–2.12 Å, 2 K at 2.90–2.93 Å
O ×1 at 0.0112 0.4959 0.3463; neighbours 2 Nb at 1.81–2.12 Å, 2 K at 2.90–2.96 Å
O ×1 at 0.0487 0.4917 0.6535; neighbours 3 Nb at 2.06–2.15 Å, 2 K at 3.06–3.36 Å
O ×1 at 0.5034 0.2225 0.5848; neighbours 3 Nb at 1.98–2.08 Å, 2 K at 3.16–3.19 Å
O ×1 at 0.5082 0.7893 0.4288; neighbours 2 Nb at 1.84–2.14 Å, 3 K at 2.69–3.44 Å
O ×1 at 0.4986 0.7049 0.9255; neighbours 2 Nb at 1.84–2.15 Å, 3 K at 2.77–3.39 Å
O ×1 at 0.5000 0.2967 0.0793; neighbours 2 Nb at 1.83–2.14 Å, 2 K at 2.76–3.07 Å
O ×1 at 0.4994 0.0752 0.2959; neighbours 2 Nb at 1.84–2.15 Å, 2 K at 2.78–3.21 Å
O ×1 at 0.5045 0.9281 0.7078; neighbours 2 Nb at 1.84–2.13 Å, 3 K at 2.80–3.29 Å
O ×1 at 0.5069 0.4167 0.7844; neighbours 3 Nb at 1.98–2.05 Å, 2 K at 3.05–3.32 Å
O ×1 at 0.5032 0.5768 0.2111; neighbours 2 Nb at 1.83–2.13 Å, 3 K at 2.76–3.44 Å
O ×1 at 0.0130 0.2972 0.7039; neighbours 4 Nb at 2.08–2.73 Å, 2 K at 3.04–3.10 Å
O ×1 at 0.0034 0.7140 0.2875; neighbours 2 Nb at 1.87–2.10 Å, 2 K at 2.88–2.97 Å
O ×1 at 0.0008 0.7845 0.7872; neighbours 2 Nb at 1.95 Å, 2 K at 2.78–2.87 Å
O ×1 at 0.0045 0.2129 0.2163; neighbours 2 Nb at 1.89–2.03 Å, 2 K at 2.78 Å
O ×1 at 0.5190 0.4869 0.5157; neighbours 3 Nb at 1.97–2.10 Å, 2 K at 3.17–3.24 Å
O ×1 at 0.5027 0.0027 0.9995; neighbours 2 Nb at 1.81–2.15 Å, 2 K at 2.96–3.03 Å
O ×1 at 0.9935 0.1426 0.4330; neighbours 2 Nb at 1.81–2.22 Å, 4 K at 2.87–3.42 Å
O ×1 at 0.0049 0.8569 0.5735; neighbours 2 Nb at 1.87–2.23 Å, 4 K at 2.73–3.14 Å
O ×1 at 0.0019 0.6422 0.0695; neighbours 2 Nb at 1.88–2.09 Å, 4 K at 2.74–3.32 Å
O ×1 at 0.0043 0.3611 0.9331; neighbours 2 Nb at 1.82–2.19 Å, 3 K at 2.81–3.48 Å
O ×1 at 0.0062 0.9307 0.3605; neighbours 2 Nb at 1.91–2.02 Å, 4 K at 2.69–3.53 Å
O ×1 at 0.0035 0.0702 0.6394; neighbours 2 Nb at 1.83–2.15 Å, 4 K at 2.83–3.35 Å
O ×1 at 0.9976 0.5674 0.8599; neighbours 2 Nb at 1.81–2.17 Å, 2 K at 2.84–2.86 Å
O ×1 at 0.9971 0.4329 0.1432; neighbours 2 Nb at 1.94–2.04 Å, 4 K at 2.75–3.28 Å
Volume 639.5 Å³ per formula unit, formation energy -2979 kcal/mol

KNbO3
Space group R3m (No. 160), 15 atoms in the conventional cell
Cell: a = 5.655 Å, c = 6.964 Å
K ×3 at 0.3333 0.6667 0.1615; neighbours 12 O at 2.74–2.94 Å
Nb ×3 at 0.3333 0.6667 0.6753; neighbours 6 O at 1.88–2.14 Å
O ×9 at 0.9984 0.4992 0.4771; neighbours 2 Nb at 1.88–2.14 Å, 4 K at 2.74–2.94 Å
Volume 64.3 Å³ per formula unit, formation energy -318 kcal/mol

K3Nb8O21
Space group P-3 (No. 147), 64 atoms in the conventional cell
Cell: a = 9.139 Å, c = 12.006 Å
K ×6 at 0.4031 0.4076 0.7500; neighbours 12 O at 2.82–3.25 Å
Nb ×6 at 0.2550 0.0131 0.9071; neighbours 6 O at 1.84–2.14 Å
Nb ×6 at 0.2396 0.2546 0.4036; neighbours 6 O at 1.84–2.16 Å
Nb ×2 at 0.6667 0.3333 0.4842; neighbours 6 O at 1.90–2.08 Å
Nb ×2 at 0.3333 0.6667 0.9825; neighbours 6 O at 1.90–2.07 Å
O ×6 at 0.7996 0.7919 0.7499; neighbours 2 Nb at 1.89–1.93 Å, 2 K at 3.17–3.25 Å
O ×6 at 0.1972 0.2020 0.9254; neighbours 3 Nb at 2.05–2.14 Å, 1 K at 2.82 Å
O ×6 at 0.9956 0.1982 0.4268; neighbours 3 Nb at 2.04–2.16 Å, 1 K at 2.83 Å
O ×6 at 0.4802 0.3143 0.4026; neighbours 2 Nb at 1.90–1.98 Å, 2 K at 2.87–3.15 Å
O ×6 at 0.5171 0.8315 0.0914; neighbours 2 Nb at 1.84–2.07 Å, 2 K at 2.95–3.24 Å
O ×6 at 0.6869 0.5175 0.5946; neighbours 2 Nb at 1.84–2.08 Å, 2 K at 2.93–3.21 Å
O ×6 at 0.4802 0.3136 0.1004; neighbours 2 Nb at 1.90–1.97 Å, 2 K at 2.85–3.13 Å
Volume 434.2 Å³ per formula unit, formation energy -2059 kcal/mol

KNb8O14
Space group Pbam (No. 55), 46 atoms in the conventional cell
Cell: a = 9.269 Å, b = 10.228 Å, c = 5.894 Å
K ×2 at 0.0000 0.0000 0.0000; neighbours 12 O at 2.79–2.95 Å
Nb ×4 at 0.6217 0.8339 0.0000; neighbours 5 O at 2.08–2.14 Å, 4 Nb at 2.84 Å
Nb ×4 at 0.3872 0.6624 0.5000; neighbours 6 O at 1.96–2.04 Å
Nb ×8 at 0.1270 0.4240 0.7657; neighbours 5 O at 2.00–2.13 Å, 4 Nb at 2.76–2.84 Å
O ×8 at 0.4953 0.7483 0.2507; neighbours 3 Nb at 1.98–2.13 Å, 1 K at 2.94 Å
O ×2 at 0.0000 0.0000 0.5000; neighbours 2 Nb at 1.96 Å, 2 K at 2.95 Å
O ×4 at 0.2542 0.3421 0.0000; neighbours 3 Nb at 2.00–2.14 Å, 1 K at 2.79 Å
O ×8 at 0.2550 0.5890 0.7465; neighbours 3 Nb at 2.04–2.09 Å, 1 K at 2.87 Å
O ×4 at 0.7665 0.6787 0.5000; neighbours 3 Nb at 1.97–2.13 Å
O ×2 at 0.5000 0.0000 0.5000; neighbours 4 Nb at 2.11 Å
Volume 279.4 Å³ per formula unit, formation energy -1395 kcal/mol

## Polymorphs of K3Nb3Si2O13 (±14 kJ/mol)

1) Cm, 280.7 Å³ per formula unit, relative energy 18.5 kJ/mol
   K: 13 to 15 O at 2.66–3.33 Å
   Nb: 6 O at 1.79–2.21 Å
   Si: 4 O at 1.60–1.65 Å
   O: 0 to 2 Nb at 1.79–2.21 Å, 2 to 4 K at 2.66–3.33 Å, 0 to 2 Si at 1.60–1.65 Å
2) P31c, 282.1 Å³ per formula unit, relative energy 0.0 kJ/mol
   K: 14 O at 2.80–3.51 Å
   Nb: 6 O at 1.80–2.22 Å
   Si: 4 O at 1.60–1.63 Å
   O: 0 to 2 Si at 1.60–1.63 Å, 0 to 2 Nb at 1.80–2.22 Å, 2 to 4 K at 2.80–3.51 Å

## Polymorphs of KNaNb2O6 (±7 meV/atom)

a) Cm, 125.7 Å³ per formula unit, energy above the lowest 1 meV/atom; a = 8.069 Å, b = 7.817 Å, c = 3.987 Å, β = 90.5 °
   K: 12 O at 2.64–2.94 Å
   Na: 9 O at 2.51–3.02 Å
   Nb: 6 O at 1.85–2.20 Å
   O: 2 Nb at 1.85–2.20 Å, 2 K at 2.64–2.94 Å, 1 to 2 Na at 2.51–3.02 Å
b) Pm, 125.9 Å³ per formula unit, energy above the lowest 0 meV/atom; a = 4.021 Å, b = 3.918 Å, c = 7.990 Å, β = 90.5 °
   K: 12 O at 2.70–3.03 Å
   Na: 11 O at 2.47–3.04 Å
   Nb: 6 O at 1.85–2.18 Å
   O: 2 Nb at 1.85–2.18 Å, 0 to 4 K at 2.70–3.03 Å, 0 to 4 Na at 2.47–3.04 Å